Relaxed crystal structure (calculated, machine-learned potential, ±0.03 eV per atom)

### Y2Te3
Space group P-4m2 (No. 115), 5 atoms in the conventional cell
Cell: a = 4.201 Å, c = 8.672 Å
Y ×2 at 0.5000 0.0000 0.7609; neighbours 7 Te at 3.09–3.20 Å, 4 Y at 4.20 Å
Te ×2 at 0.5000 0.0000 0.1303; neighbours 5 Y at 3.12–3.20 Å
Te ×1 at 0.5000 0.5000 0.5000; neighbours 4 Y at 3.09 Å
Volume 153.0 Å³ per formula unit, formation energy -8.26 eV per formula unit